## Relaxed crystal structure (computed, ±0.7 kcal/mol per atom)

CuS
Space group P6_3/mmc (No. 194), 4 atoms in the conventional cell
Cell: a = 3.501 Å, c = 5.630 Å
Cu ×2 at 0.6667 0.3333 0.2500
S ×2 at 0.0000 0.0000 0.5000
Volume 29.9 Å³ per formula unit, formation energy 1 kcal/mol
Same arrangement of atoms: MnSe, CrH, NdO